Crystal structures (calculated, machine-learned potential, ±3 kJ/mol per atom)

### CsZr18P3I42
Space group C2/m (No. 12), 256 atoms in the conventional cell
Cell: a = 14.215 Å, b = 15.859 Å, c = 38.677 Å, β = 90.07 °
Cs ×4 at 0.5000 0.0000 0.3332; neighbours 12 I at 3.83–4.13 Å
Zr ×4 at 0.8579 0.0000 0.2974; neighbours 1 P at 2.45 Å, 5 I at 2.86–3.25 Å
Zr ×4 at 0.8576 0.0000 0.6312; neighbours 1 P at 2.45 Å, 5 I at 2.86–3.25 Å
Zr ×4 at 0.8561 0.0000 0.9647; neighbours 1 P at 2.46 Å, 5 I at 2.86–3.25 Å
Zr ×4 at 0.6435 0.0000 0.4650; neighbours 1 P at 2.45 Å, 5 I at 2.87–3.26 Å
Zr ×4 at 0.6432 0.0000 0.7989; neighbours 1 P at 2.45 Å, 5 I at 2.87–3.26 Å
Zr ×4 at 0.6440 0.0000 0.1308; neighbours 1 P at 2.45 Å, 5 I at 2.86–3.26 Å
Zr ×8 at 0.5683 0.6106 0.2943; neighbours 1 P at 2.50 Å, 5 I at 2.87–3.07 Å
Zr ×8 at 0.5681 0.6107 0.6282; neighbours 1 P at 2.50 Å, 5 I at 2.87–3.07 Å
Zr ×8 at 0.5679 0.6125 0.9618; neighbours 1 P at 2.51 Å, 5 I at 2.86–3.05 Å
Zr ×8 at 0.4318 0.1130 0.4625; neighbours 1 P at 2.50 Å, 5 I at 2.85–3.07 Å
Zr ×8 at 0.4316 0.1129 0.7963; neighbours 1 P at 2.51 Å, 5 I at 2.85–3.07 Å
Zr ×8 at 0.4323 0.1127 0.1279; neighbours 1 P at 2.51 Å, 5 I at 2.86–3.06 Å
P ×4 at 0.5003 0.0000 0.1658; neighbours 6 Zr at 2.45–2.51 Å
P ×2 at 0.5000 0.0000 0.5000; neighbours 6 Zr at 2.45–2.50 Å
P ×4 at 0.0002 0.0000 0.3331; neighbours 6 Zr at 2.45–2.50 Å
P ×2 at 0.5000 0.5000 0.0000; neighbours 6 Zr at 2.46–2.51 Å
I ×8 at 0.3444 0.2501 0.4165; neighbours 2 Zr at 3.07 Å
I ×8 at 0.3443 0.2500 0.7505; neighbours 2 Zr at 3.07 Å
I ×8 at 0.3439 0.2501 0.0830; neighbours 2 Zr at 3.05 Å
I ×8 at 0.5891 0.8736 0.4154; neighbours 2 Zr at 2.88 Å, 1 Cs at 3.97 Å
I ×8 at 0.5890 0.8736 0.7494; neighbours 2 Zr at 2.88 Å, 1 Cs at 3.98 Å
I ×8 at 0.5893 0.8741 0.0816; neighbours 2 Zr at 2.86 Å
I ×8 at 0.4109 0.3739 0.2483; neighbours 2 Zr at 2.86 Å
I ×8 at 0.4106 0.3739 0.5822; neighbours 2 Zr at 2.86 Å
I ×8 at 0.4105 0.3742 0.9156; neighbours 2 Zr at 2.86 Å
I ×8 at 0.5001 0.7525 0.3330; neighbours 2 Zr at 2.87 Å, 1 Cs at 3.93 Å
I ×4 at 0.5000 0.7541 0.0000; neighbours 2 Zr at 2.86 Å
I ×8 at 0.4997 0.2547 0.1661; neighbours 2 Zr at 2.85 Å
I ×4 at 0.5000 0.2553 0.5000; neighbours 2 Zr at 2.85 Å
I ×8 at 0.7542 0.8736 0.3352; neighbours 2 Zr at 2.89–2.90 Å, 1 Cs at 4.13 Å
I ×8 at 0.7540 0.8736 0.6691; neighbours 2 Zr at 2.89–2.90 Å, 1 Cs at 4.13 Å
I ×8 at 0.7546 0.8738 0.0026; neighbours 2 Zr at 2.87 Å
I ×8 at 0.7460 0.8736 0.1685; neighbours 2 Zr at 2.87 Å
I ×8 at 0.7458 0.8734 0.5022; neighbours 2 Zr at 2.87 Å
I ×8 at 0.7451 0.8735 0.8363; neighbours 2 Zr at 2.87–2.88 Å
I ×4 at 0.6616 0.0000 0.2540; neighbours 3 Zr at 2.96–3.25 Å, 1 Cs at 3.83 Å
I ×4 at 0.6617 0.0000 0.5878; neighbours 3 Zr at 2.96–3.25 Å, 1 Cs at 3.83 Å
I ×4 at 0.6573 0.0000 0.9230; neighbours 3 Zr at 2.95–3.25 Å
I ×4 at 0.8421 0.0000 0.4227; neighbours 3 Zr at 2.93–3.26 Å
I ×4 at 0.8417 0.0000 0.7567; neighbours 3 Zr at 2.94–3.26 Å
I ×4 at 0.8431 0.0000 0.0892; neighbours 3 Zr at 2.95–3.26 Å
Volume 2179.8 Å³ per formula unit, formation energy -7366 kJ/mol

### CsPbI3
Space group Pnma (No. 62), 20 atoms in the conventional cell
Cell: a = 10.313 Å, b = 4.761 Å, c = 17.573 Å
Cs ×4 at 0.0835 0.7500 0.6703; neighbours 9 I at 3.84–4.05 Å
Pb ×4 at 0.1587 0.2500 0.9380; neighbours 6 I at 3.05–3.38 Å
I ×4 at 0.3382 0.7500 0.0015; neighbours 2 Pb at 3.21 Å, 3 Cs at 3.89–3.94 Å
I ×4 at 0.0344 0.2500 0.1163; neighbours 3 Pb at 3.25–3.38 Å, 2 Cs at 3.94–4.05 Å
I ×4 at 0.2996 0.2500 0.7857; neighbours 1 Pb at 3.05 Å, 4 Cs at 3.84 Å
Volume 215.7 Å³ per formula unit, formation energy -541 kJ/mol

### CsPb2I5
Space group I4/mcm (No. 140), 32 atoms in the conventional cell
Cell: a = 8.952 Å, c = 15.653 Å
Cs ×4 at 0.0000 0.0000 0.2500; neighbours 10 I at 3.85–3.91 Å
Pb ×8 at 0.8310 0.3310 0.5000; neighbours 8 I at 3.09–3.57 Å
I ×4 at 0.0000 0.0000 0.0000; neighbours 4 Pb at 3.33 Å, 2 Cs at 3.91 Å
I ×16 at 0.6527 0.8473 0.1345; neighbours 3 Pb at 3.09–3.57 Å, 2 Cs at 3.85 Å
Volume 313.6 Å³ per formula unit, formation energy -713 kJ/mol
Same arrangement of atoms: KSn2Cl5, TlSn2I5, CsSn2Cl5, CsSn2Br5

Crystal structure (±0.7 kcal/mol per atom)

### CsPbI3
Space group Pnma (No. 62), 20 atoms in the conventional cell
Cell: a = 8.994 Å, b = 12.369 Å, c = 8.196 Å
Cs ×4 at 0.9103 0.7500 0.4616; neighbours 9 I at 3.79–4.52 Å
Pb ×4 at 0.0000 0.5000 0.0000; neighbours 6 I at 3.16–3.19 Å
I ×4 at 0.5027 0.7500 0.5805; neighbours 2 Pb at 3.16 Å, 3 Cs at 3.79–4.52 Å
I ×8 at 0.1900 0.5389 0.3213; neighbours 2 Pb at 3.18 Å, 3 Cs at 3.80–4.09 Å
Volume 227.9 Å³ per formula unit, formation energy −126 kcal/mol